Polymorphs of YW2O9 (calculated, from a machine-learned potential, ±1.9 kcal/mol)

a) P2_1/m, 164.4 Å³ per formula unit, energy above the lowest 0.0 kcal/mol
   Y: 7 O at 2.27–2.40 Å
   W: 6 O at 1.75–2.23 Å
   O: 0 to 1 O at 1.33 Å, 0 to 2 W at 1.75–2.23 Å, 0 to 1 Y at 2.27–2.40 Å
b) P-1, 161.2 Å³ per formula unit, energy above the lowest 2.3 kcal/mol
   Y: 8 O at 2.26–2.60 Å
   W: 6 O at 1.73–2.52 Å
   O: 0 to 1 O at 1.34 Å, 0 to 2 W at 1.73–2.52 Å, 0 to 1 Y at 2.26–2.60 Å


Crystal structure (±1.2 kcal/mol per atom)

### Mg6YW
Space group Amm2 (No. 38), 16 atoms in the conventional cell
Cell: a = 5.046 Å, b = 6.145 Å, c = 11.325 Å
Y ×2 at 0.0000 0.0000 0.1729; neighbours 2 W at 3.07 Å, 10 Mg at 3.14–3.22 Å
Mg ×4 at 0.0000 0.2507 0.4224; neighbours 8 Mg at 3.06–3.21 Å, 2 W at 3.14–3.31 Å, 2 Y at 3.22 Å
Mg ×4 at 0.5000 0.7339 0.0851; neighbours 8 Mg at 2.87–3.50 Å, 2 W at 3.04 Å, 2 Y at 3.17 Å
Mg ×2 at 0.5000 0.0000 0.3384; neighbours 10 Mg at 3.09–3.30 Å, 2 Y at 3.14 Å
Mg ×2 at 0.5000 0.5000 0.3114; neighbours 10 Mg at 2.94–3.50 Å, 2 W at 3.03 Å
W ×2 at 0.0000 0.5000 0.1636; neighbours 10 Mg at 3.03–3.31 Å, 2 Y at 3.07 Å
Volume 175.6 Å³ per formula unit, formation energy 61 kcal/mol


Polymorphs of YTiW2O8 (±1.9 kcal/mol)

1) P-1, 137.3 Å³ per formula unit, energy above the lowest 0.0 kcal/mol
   Y: 8 O at 2.15–3.17 Å
   Ti: 6 O at 1.87–2.24 Å
   W: 6 O at 1.85–2.10 Å, 1 W at 2.60–2.77 Å
   O: 0 to 1 Ti at 1.87–2.24 Å, 1 to 2 W at 1.85–2.10 Å, 1 Y at 2.15–3.17 Å

2) P-1, 147.6 Å³ per formula unit, energy above the lowest 28.6 kcal/mol
   Y: 6 O at 2.16–2.34 Å
   Ti: 6 O at 1.93–2.15 Å
   W: 6 O at 1.83–2.20 Å, 1 W at 2.75 Å
   O: 1 to 2 W at 1.83–2.20 Å, 0 to 1 Y at 2.16–2.34 Å, 0 to 1 Ti at 1.93–2.15 Å


Polymorphs of Zn2FeWO6 (±6 kJ/mol)

A) R3, 107.3 Å³ per formula unit, energy above the lowest 0.0 kJ/mol
   Zn: 6 O at 2.04–2.18 Å
   Zn: 3 O at 1.92 Å
   Fe: 6 O at 2.06–2.18 Å
   W: 6 O at 1.85–2.02 Å
   O: 2 Zn at 1.92–2.18 Å, 1 W at 2.02 Å, 1 Fe at 2.06 Å
   O: 1 W at 1.85 Å, 1 Zn at 2.04 Å, 1 Fe at 2.18 Å
B) P2_1/c, 104.1 Å³ per formula unit, energy above the lowest 18.7 kJ/mol
   Zn: 4 O at 1.98–2.04 Å
   Fe: 6 O at 2.00–2.20 Å
   W: 6 O at 1.89–1.97 Å
   O: 1 W at 1.89 Å, 1 Zn at 1.98 Å, 1 Fe at 2.18 Å
   O: 1 W at 1.91 Å, 1 Fe at 2.00 Å, 1 Zn at 2.03 Å
   O: 1 W at 1.97 Å, 2 Zn at 2.03 Å, 1 Fe at 2.20 Å


Polymorphs of Sr2MgZnWO6 (±1.7 kcal/mol)

1) P1, 188.6 Å³ per formula unit, relative energy 18.2 kcal/mol; a = 5.650 Å, b = 6.269 Å, c = 6.344 Å, α = 85.0 °, β = 67.0 °, γ = 66.2 °
   Sr: 6 O at 2.36–2.93 Å
   Mg: 4 O at 1.88–2.14 Å
   Zn: 4 O at 1.87–2.09 Å
   W: 4 O at 1.79–1.95 Å
   O: 0 to 1 Zn at 1.87–2.09 Å, 0 to 1 Mg at 1.88–2.14 Å, 1 to 3 Sr at 2.36–2.93 Å, 0 to 1 W at 1.79–1.95 Å
2) P1, 140.6 Å³ per formula unit, relative energy 0.0 kcal/mol; a = 5.524 Å, b = 5.623 Å, c = 5.693 Å, α = 64.1 °, β = 62.2 °, γ = 80.6 °
   Sr: 8 to 9 O at 2.43–3.36 Å
   Mg: 5 O at 1.94–2.24 Å
   Zn: 4 O at 1.93–2.13 Å
   W: 6 O at 1.98–2.15 Å
   O: 0 to 1 Mg at 1.94–2.24 Å, 1 W at 1.98–2.15 Å, 2 to 3 Sr at 2.43–3.36 Å, 0 to 1 Zn at 1.93–2.13 Å
3) P-1, 148.2 Å³ per formula unit, relative energy 27.9 kcal/mol; a = 5.353 Å, b = 5.484 Å, c = 5.867 Å, α = 111.7 °, β = 107.1 °, γ = 96.5 °
   Sr: 8 O at 2.45–3.20 Å
   Mg: 6 O at 1.99–2.17 Å
   Zn: 4 O at 1.92–2.19 Å
   W: 6 O at 1.97–2.14 Å
   O: 0 to 1 Zn at 1.92–2.19 Å, 1 Mg at 1.99–2.17 Å, 1 W at 1.97–2.14 Å, 2 to 3 Sr at 2.45–3.20 Å


Crystal structures (±0.05 eV/atom)

ZnW2N2
Space group I-4m2 (No. 119), 10 atoms in the conventional cell
Cell: a = 2.905 Å, c = 15.039 Å
Zn ×2 at 0.0000 0.5000 0.2500; neighbours 4 N at 2.00 Å
W ×4 at 0.0000 0.5000 0.5685; neighbours 2 N at 1.99 Å
N ×4 at 0.0000 0.0000 0.3415; neighbours 2 W at 1.99 Å, 2 Zn at 2.00 Å
Volume 63.5 Å³ per formula unit, formation energy 0.210 eV/atom

---

Zn2WN2
Space group P-1 (No. 2), 10 atoms in the conventional cell
Cell: a = 5.197 Å, b = 5.217 Å, c = 5.384 Å, α = 78.49 °, β = 89.17 °, γ = 72.41 °
Zn ×2 at 0.3206 0.3461 0.7010; neighbours 2 N at 1.97–2.16 Å
Zn ×2 at 0.7439 0.2273 0.0147; neighbours 3 N at 2.15–2.17 Å
W ×2 at 0.2245 0.0924 0.3424; neighbours 3 N at 1.81–2.22 Å
N ×2 at 0.3211 0.3386 0.1030; neighbours 1 W at 1.81 Å, 3 Zn at 2.15–2.17 Å
N ×2 at 0.1440 0.7458 0.6108; neighbours 2 W at 1.88–2.22 Å, 2 Zn at 1.97–2.15 Å
Volume 68.1 Å³ per formula unit, formation energy 0.221 eV/atom


Polymorphs of ZnWF4 (±0.9 kcal/mol)

1) P1, 89.8 Å³ per formula unit, relative energy 3.7 kcal/mol; a = 3.473 Å, b = 7.111 Å, c = 7.483 Å, α = 96.8 °, β = 91.2 °, γ = 101.6 °
   Zn: 4 F at 1.87–2.03 Å
   W: 4 F at 1.95–2.31 Å, 2 W at 2.29–2.68 Å
   F: 0 to 2 W at 1.95–2.31 Å, 0 to 2 Zn at 1.87–2.03 Å

2) P-1, 81.4 Å³ per formula unit, relative energy 0.0 kcal/mol; a = 5.245 Å, b = 5.471 Å, c = 6.280 Å, α = 73.2 °, β = 72.3 °, γ = 77.6 °
   Zn: 6 F at 1.91–2.09 Å
   W: 4 F at 2.03–2.09 Å, 1 W at 2.23 Å
   F: 1 to 2 Zn at 1.91–2.09 Å, 1 W at 2.03–2.09 Å


Crystal structures (±1.2 kcal/mol per atom)

### ZnWO3
Space group Amm2 (No. 38), 10 atoms in the conventional cell
Cell: a = 3.918 Å, b = 5.425 Å, c = 5.580 Å
Zn ×2 at 0.0000 0.0000 0.4650; neighbours 1 O at 2.23 Å
W ×2 at 0.5000 0.0000 0.0518; neighbours 6 O at 1.94–1.96 Å
O ×2 at 0.0000 0.0000 0.0651; neighbours 2 W at 1.96 Å, 1 Zn at 2.23 Å
O ×4 at 0.5000 0.7565 0.3105; neighbours 2 W at 1.94–1.96 Å
Volume 59.3 Å³ per formula unit, formation energy -170 kcal/mol

### Cr4O3F9
Space group P1 (No. 1), 16 atoms in the conventional cell
Cell: a = 4.885 Å, b = 5.190 Å, c = 8.511 Å, α = 73.06 °, β = 89.66 °, γ = 62.17 °
Cr ×1 at 0.7427 0.5056 0.2479; neighbours 2 O at 1.67–1.71 Å, 4 F at 1.88–1.92 Å
Cr ×1 at 0.5063 0.0053 0.4980; neighbours 5 F at 1.90 Å, 1 O at 1.93 Å
Cr ×1 at 0.2632 0.4900 0.7560; neighbours 5 F at 1.89–1.93 Å, 1 O at 1.89 Å
Cr ×1 at 0.9691 0.0085 0.9907; neighbours 2 O at 1.69–1.86 Å, 4 F at 1.90–1.98 Å
O ×1 at 0.8164 0.7409 0.0867; neighbours 2 Cr at 1.71–1.86 Å
O ×1 at 0.7011 0.2276 0.8166; neighbours 2 Cr at 1.69–1.89 Å
O ×1 at 0.6829 0.2717 0.4095; neighbours 2 Cr at 1.67–1.93 Å
F ×1 at 0.8176 0.7493 0.6885; neighbours 2 Cr at 1.90–1.93 Å
F ×1 at 0.7568 0.7425 0.3796; neighbours 2 Cr at 1.90 Å
F ×1 at 0.7350 0.2657 0.1164; neighbours 2 Cr at 1.90 Å
F ×1 at 0.3173 0.7512 0.5654; neighbours 2 Cr at 1.89 Å
F ×1 at 0.3068 0.7622 0.1857; neighbours 2 Cr at 1.88–1.98 Å
F ×1 at 0.2513 0.7422 0.8814; neighbours 2 Cr at 1.90 Å
F ×1 at 0.2575 0.2504 0.6249; neighbours 2 Cr at 1.90 Å
F ×1 at 0.1883 0.2397 0.9425; neighbours 2 Cr at 1.89–1.91 Å
F ×1 at 0.1879 0.2471 0.3100; neighbours 2 Cr at 1.90–1.92 Å
Volume 180.3 Å³ per formula unit, formation energy -923 kcal/mol

### CeRuCuSi2
Space group I-4m2 (No. 119), 10 atoms in the conventional cell
Cell: a = 4.053 Å, c = 10.118 Å
Ce ×2 at 0.0000 0.5000 0.2500; neighbours 10 Si at 3.12–3.82 Å, 4 Ru at 3.24 Å, 4 Cu at 3.24 Å, 4 Ce at 4.05 Å
Cu ×2 at 0.5000 0.5000 0.5000; neighbours 4 Si at 2.40 Å, 4 Ru at 2.87 Å, 4 Ce at 3.24 Å
Si ×4 at 0.5000 0.0000 0.3728; neighbours 2 Cu at 2.40 Å, 2 Ru at 2.40 Å, 1 Si at 2.49 Å, 5 Ce at 3.12–3.82 Å
Ru ×2 at 0.0000 0.0000 0.5000; neighbours 4 Si at 2.40 Å, 4 Cu at 2.87 Å, 4 Ce at 3.24 Å
Volume 83.1 Å³ per formula unit, formation energy -76 kcal/mol
Same arrangement of atoms: CeNiCuSi2, LaRuIrGe2, YNiCuSi2, CePdCuSi2

### TmZrCo2
Space group Fm-3m (No. 225), 16 atoms in the conventional cell
Cell: a = 6.473 Å
Tm ×4 at 0.0000 0.5000 0.5000; neighbours 8 Co at 2.80 Å, 6 Zr at 3.24 Å, 12 Tm at 4.58 Å
Zr ×4 at 0.0000 0.0000 0.5000; neighbours 8 Co at 2.80 Å, 6 Tm at 3.24 Å
Co ×8 at 0.2500 0.7500 0.7500; neighbours 4 Zr at 2.80 Å, 4 Tm at 2.80 Å, 6 Co at 3.24 Å
Volume 67.8 Å³ per formula unit, formation energy -24 kcal/mol
Same arrangement of atoms: HoPd2Cd, GdHoIr2, GdYIr2